# K4GU3O12, G = Ca, Sr and Ba, space group Im-3m (No. 229) (computed, machine-learned potential, ±0.04 eV per atom)

- K4CaU3O12: a 8.564 Å, volume per formula unit 314.0 Å³, formation energy from the elements -61.58 eV per formula unit
- K4SrU3O12: a 8.661 Å, volume per formula unit 324.8 Å³, formation energy from the elements -61.22 eV per formula unit
- K4BaU3O12: a 8.784 Å, volume per formula unit 338.9 Å³, formation energy from the elements -60.28 eV per formula unit

* * *

# Crystal structures (±0.04 eV/atom)

La2USe4
Space group I-42d (No. 122), 28 atoms in the conventional cell
Cell: a = 8.918 Å, c = 8.910 Å
La ×8; neighbours 8 Se at 3.02–3.18 Å
U ×4; neighbours 8 Se at 2.99–3.14 Å
Se ×16; neighbours 2 U at 2.99–3.14 Å, 4 La at 3.02–3.18 Å
Volume 177.2 Å³ per formula unit, formation energy -2.033 eV/atom

La2USe5
Space group Pnma (No. 62), 32 atoms in the conventional cell
Cell: a = 12.395 Å, b = 8.548 Å, c = 7.851 Å
La ×8; neighbours 9 Se at 3.06–4.07 Å
U ×4; neighbours 8 Se at 2.81–3.93 Å
Se ×8; neighbours 2 U at 2.81–2.87 Å, 3 La at 3.06–4.07 Å
Se ×4; neighbours 1 U at 2.89 Å, 4 La at 3.13–3.20 Å
Se ×4; neighbours 1 U at 3.01 Å, 4 La at 3.07–3.10 Å
Se ×4; neighbours 2 U at 2.91–3.93 Å, 4 La at 3.06–3.10 Å
Volume 208.0 Å³ per formula unit, formation energy -2.081 eV/atom

* * *

# Polymorphs of Li2UO4 (±5 kJ/mol)

a) Pnma, 80.2 Å³ per formula unit, relative energy 0.0 kJ/mol; a = 10.463 Å, b = 6.025 Å, c = 5.090 Å
   Li (0.074, 0.250, 0.544): 4 O at 1.88–1.96 Å
   Li (0.500, 0.500, 0.500): 6 O at 2.07–2.26 Å
   U (0.262, 0.250, 0.989): 6 O at 1.90–2.18 Å
   O (0.104, 0.250, 0.180): 3 Li at 1.88–2.07 Å, 1 U at 1.92 Å
   O (0.588, 0.750, 0.222): 1 U at 1.90 Å, 3 Li at 1.92–2.26 Å
   O (0.837, 0.513, 0.264): 2 Li at 1.96–2.17 Å, 2 U at 2.17–2.18 Å

b) I4/mmm, 83.3 Å³ per formula unit, relative energy 33.8 kJ/mol; a = 4.244 Å, c = 9.246 Å
   Li (0.500, 0.000, 0.250): 6 O at 2.15–2.31 Å
   U (0.500, 0.500, 0.500): 6 O at 1.95–2.12 Å
   O (0.500, 0.000, 0.500): 2 U at 2.12 Å, 2 Li at 2.31 Å
   O (0.000, 0.000, 0.211): 1 U at 1.95 Å, 4 Li at 2.15 Å

* * *

# Polymorphs of LiUO3 (±3 kJ/mol)

A) Cm, 70.9 Å³ per formula unit, relative energy 31.3 kJ/mol; a = 9.773 Å, b = 4.217 Å, c = 3.439 Å, β = 90.2 °
   Li (0.244, 0.500, 0.839): 5 O at 1.92–2.14 Å
   U (0.416, 0.000, 0.340): 6 O at 2.15 Å
   O (0.547, 0.000, 0.842): 1 Li at 1.92 Å, 2 U at 2.15 Å
   O (0.284, 0.000, 0.839): 2 Li at 2.14 Å, 2 U at 2.15 Å
   O (0.369, 0.500, 0.340): 2 Li at 2.10 Å, 2 U at 2.16 Å

B) Pm-3m, 76.8 Å³ per formula unit, relative energy 124.8 kJ/mol; a = 4.250 Å
   Li (0.000, 0.000, 0.000): no near neighbours
   U (0.500, 0.500, 0.500): 6 O at 2.13 Å
   O (0.500, 0.500, 0.000): 2 U at 2.13 Å

C) R3c, 63.1 Å³ per formula unit, relative energy 0.0 kJ/mol; a = 5.408 Å, c = 14.956 Å
   Li (0.333, 0.667, 0.138): 3 O at 1.93 Å
   U (0.000, 0.000, 0.237): 6 O at 2.15 Å
   O (0.976, 0.659, 0.157): 1 Li at 1.93 Å, 2 U at 2.15 Å

* * *

# Polymorphs of MgU2O6 (±7 meV/atom)

A) Immm, 106.5 Å³ per formula unit, relative energy 5 meV/atom; a = 3.776 Å, b = 5.194 Å, c = 10.858 Å
   Mg (0.500, 0.000, 0.000): 8 O at 2.25–2.31 Å
   U (0.500, 0.000, 0.663): 8 O at 2.18–2.29 Å
   O (0.000, 0.744, 0.000): 2 U at 2.18 Å, 2 Mg at 2.31 Å
   O (0.000, 0.752, 0.669): 3 U at 2.24–2.29 Å, 1 Mg at 2.25 Å
B) C2/c, 107.0 Å³ per formula unit, relative energy 0 meV/atom; a = 6.431 Å, b = 10.855 Å, c = 6.469 Å, β = 108.6 °
   Mg (0.000, 0.420, 0.750): 8 O at 2.17–2.44 Å
   U (0.000, 0.743, 0.750): 8 O at 2.21–2.30 Å
   U (0.000, 0.086, 0.750): 8 O at 2.16–2.32 Å
   O (0.127, 0.262, 0.625): 1 Mg at 2.17 Å, 3 U at 2.28–2.32 Å
   O (0.600, 0.410, 0.610): 3 U at 2.21–2.29 Å, 1 Mg at 2.44 Å
   O (0.146, 0.579, 0.645): 2 U at 2.16–2.22 Å, 2 Mg at 2.17–2.43 Å

* * *

# Polymorphs of MgUO4

A) Imma, 73.7 Å³ per formula unit, relative energy 0 meV/atom
   Mg: 6 O at 2.02–2.17 Å
   U: 8 O at 1.94–3.25 Å
   O: 1 Mg at 2.02 Å, 2 U at 2.15 Å
   O: 2 U at 1.94–3.25 Å, 2 Mg at 2.17 Å
B) Cmmm, 74.4 Å³ per formula unit, relative energy 1 meV/atom
   Mg: 6 O at 2.02–2.18 Å
   U: 6 O at 1.93–2.15 Å
   O: 1 Mg at 2.02 Å, 2 U at 2.15 Å
   O: 1 U at 1.93 Å, 2 Mg at 2.18 Å

* * *

# Polymorphs of MnUO4 (±0.9 kcal/mol)

1) Imma, 77.3 Å³ per formula unit, relative energy 0.0 kcal/mol; a = 6.625 Å, b = 6.960 Å, c = 6.707 Å
   U (0.000, 0.250, 0.519): 6 O at 1.95–2.17 Å
   Mn (0.000, 0.000, 0.000): 6 O at 2.08–2.22 Å
   O (0.500, 0.985, 0.810): 1 Mn at 2.08 Å, 2 U at 2.16–2.17 Å
   O (0.294, 0.250, 0.521): 1 U at 1.95 Å, 2 Mn at 2.22 Å

2) Cmmm, 77.8 Å³ per formula unit, relative energy 0.0 kcal/mol; a = 6.634 Å, b = 6.730 Å, c = 3.486 Å
   U (0.500, 0.500, 0.500): 6 O at 1.94–2.16 Å
   Mn (0.500, 0.000, 0.000): 6 O at 2.08–2.22 Å
   O (0.500, 0.309, 0.000): 1 Mn at 2.08 Å, 2 U at 2.16 Å
   O (0.293, 0.000, 0.500): 1 U at 1.94 Å, 2 Mn at 2.22 Å

* * *

# Crystal structure (±0.07 eV per atom)

U2Mn3Si
Space group P6_3/mmc (No. 194), 12 atoms in the conventional cell
Cell: a = 5.188 Å, c = 7.881 Å
U ×4 at 0.3333 0.6667 0.5767
Mn ×6 at 0.1694 0.3387 0.2500
Si ×2 at 0.0000 0.0000 0.0000
Volume 91.8 Å³ per formula unit, formation energy -1.76 eV per formula unit
Same arrangement of atoms: Ti2NiAl3, Hf2PdAl3, U2Cu3Al, Sc2Co3Si